## Crystal structures (computed, ±1.2 kcal/mol per atom)

Zn2SeCl2O3
Space group P2_1/c (No. 14), 32 atoms in the conventional cell
Cell: a = 7.608 Å, b = 10.226 Å, c = 7.631 Å, β = 99.69 °
Zn ×4 at 0.7702 0.9875 0.1064
Zn ×4 at 0.0867 0.7213 0.1267
Se ×4 at 0.8122 0.0327 0.6864
Cl ×4 at 0.7747 0.7226 0.5336
Cl ×4 at 0.4021 0.5995 0.2391
O ×4 at 0.0130 0.9541 0.7210
O ×4 at 0.8760 0.3183 0.1217
O ×4 at 0.1951 0.9106 0.1053
Volume 146.3 Å³ per formula unit, formation energy -256 kcal/mol

---

CsK2BiCl6
Space group C2/c (No. 15), 80 atoms in the conventional cell
Cell: a = 25.426 Å, b = 7.659 Å, c = 12.694 Å, β = 99.03 °
Cs ×8 at 0.5513 0.2281 0.4292
K ×8 at 0.6580 0.8131 0.6414
K ×8 at 0.6612 0.3202 0.7997
Bi ×4 at 0.7500 0.2500 0.5000
Bi ×4 at 0.0000 0.2153 0.2500
Cl ×8 at 0.7496 0.3866 0.3010
Cl ×8 at 0.9340 0.4566 0.3136
Cl ×8 at 0.6707 0.4690 0.5251
Cl ×8 at 0.6737 0.0171 0.4279
Cl ×8 at 0.9348 0.9601 0.3013
Cl ×8 at 0.9412 0.7645 0.5571
Volume 305.2 Å³ per formula unit, formation energy -422 kcal/mol

---

HoIrSi
Space group Pnma (No. 62), 12 atoms in the conventional cell
Cell: a = 6.779 Å, b = 4.169 Å, c = 7.383 Å
Ho ×4 at 0.9958 0.7500 0.3141
Si ×4 at 0.2973 0.2500 0.3884
Ir ×4 at 0.1557 0.2500 0.0656
Volume 52.2 Å³ per formula unit, formation energy -76 kcal/mol

---

Si3H
Space group Fm-3m (No. 225), 16 atoms in the conventional cell
Cell: a = 5.764 Å
Si ×8 at 0.2500 0.7500 0.7500
Si ×4 at 0.5000 0.5000 0.5000
H ×4 at 0.0000 0.0000 0.0000
Volume 47.9 Å³ per formula unit, formation energy 66 kcal/mol
Same arrangement of atoms: Ge3F

---

NaCaYSeO6
Space group F-43m (No. 216), 40 atoms in the conventional cell
Cell: a = 7.853 Å
Na ×4 at 0.0000 0.0000 0.5000
Ca ×4 at 0.0000 0.0000 0.0000
Y ×4 at 0.2500 0.7500 0.7500
Se ×4 at 0.2500 0.2500 0.7500
O ×24 at 0.5248 0.7500 0.7500
Volume 121.1 Å³ per formula unit, formation energy -528 kcal/mol
Same arrangement of atoms: BaTbEuBiO6, BaSmEuFeO6, BaSrNdCrO6, BaCaYVO6

---

Li7CoMn4O12
Space group P1 (No. 1), 24 atoms in the conventional cell
Cell: a = 2.872 Å, b = 7.493 Å, c = 9.573 Å, α = 92.47 °, β = 97.07 °, γ = 99.25 °
Li ×1 at 0.7647 0.7490 0.7492
Li ×1 at 0.8959 0.5763 0.2439
Li ×1 at 0.0989 0.4077 0.7625
Li ×1 at 0.2462 0.2594 0.2432
Li ×1 at 0.4302 0.0899 0.7527
Li ×1 at 0.5678 0.9155 0.2498
Li ×1 at 0.6673 0.3335 0.0014
Mn ×1 at 0.9976 0.0112 0.9953
Mn ×1 at 0.3346 0.6567 0.0040
Mn ×1 at 0.1805 0.8364 0.5033
Mn ×1 at 0.4872 0.4968 0.4973
Co ×1 at 0.8320 0.1663 0.4991
O ×1 at 0.3966 0.8811 0.8924
O ×1 at 0.5124 0.7061 0.3832
O ×1 at 0.7459 0.5600 0.8898
O ×1 at 0.8262 0.3665 0.3806
O ×1 at 0.0327 0.1928 0.8822
O ×1 at 0.2351 0.0479 0.3919
O ×1 at 0.1594 0.6276 0.6194
O ×1 at 0.2976 0.4760 0.1173
O ×1 at 0.4280 0.2851 0.6064
O ×1 at 0.5871 0.1060 0.1102
O ×1 at 0.8391 0.9652 0.6175
O ×1 at 0.9370 0.7869 0.1075
Volume 201.4 Å³ per formula unit, formation energy -1156 kcal/mol

---

## Crystal structures (±5 kJ/mol per atom)

Cs2H6TeCl2O6
Space group P2_1/c (No. 14), 34 atoms in the conventional cell
Cell: a = 6.213 Å, b = 11.025 Å, c = 7.794 Å, β = 107.59 °
Cs ×4 at 0.7399 0.1287 0.0568; neighbours 7 O at 3.14–3.59 Å, 4 Cl at 3.41–3.78 Å
Te ×2 at 0.5000 0.0000 0.5000; neighbours 6 O at 1.91 Å
H ×4 at 0.8840 0.0797 0.5741; neighbours 1 O at 0.98 Å
H ×4 at 0.3424 0.1457 0.6672; neighbours 1 O at 0.98 Å
H ×4 at 0.2784 0.3471 0.7965; neighbours 1 O at 0.98 Å
Cl ×4 at 0.1190 0.3298 0.3145; neighbours 4 Cs at 3.41–3.78 Å
O ×4 at 0.7652 0.4330 0.9600; neighbours 1 H at 0.98 Å, 1 Te at 1.91 Å, 2 Cs at 3.17–3.45 Å
O ×4 at 0.4825 0.1426 0.6332; neighbours 1 H at 0.98 Å, 1 Te at 1.91 Å, 2 Cs at 3.14–3.21 Å
O ×4 at 0.3279 0.4288 0.7760; neighbours 1 H at 0.98 Å, 1 Te at 1.92 Å, 3 Cs at 3.33–3.59 Å
Volume 254.5 Å³ per formula unit, formation energy −2266 kJ/mol

---

MgLa6WO12
Space group P-1 (No. 2), 20 atoms in the conventional cell
Cell: a = 6.820 Å, b = 6.822 Å, c = 6.839 Å, α = 96.25 °, β = 95.93 °, γ = 95.90 °
La ×2 at 0.5832 0.2743 0.0958; neighbours 7 O at 2.36–3.09 Å
La ×2 at 0.7269 0.9047 0.4183; neighbours 7 O at 2.37–3.11 Å
La ×2 at 0.9036 0.4177 0.7248; neighbours 7 O at 2.36–3.11 Å
Mg ×1 at 0.5000 0.5000 0.5000; neighbours 6 O at 2.13 Å
W ×1 at 0.0000 0.0000 0.0000; neighbours 6 O at 2.07–2.12 Å
O ×2 at 0.9427 0.2911 0.0606; neighbours 1 W at 2.07 Å, 3 La at 2.41–2.54 Å
O ×2 at 0.7094 0.9370 0.0569; neighbours 1 W at 2.07 Å, 3 La at 2.41–2.53 Å
O ×2 at 0.7981 0.5744 0.4424; neighbours 1 Mg at 2.13 Å, 4 La at 2.37–3.09 Å
O ×2 at 0.4245 0.5568 0.2009; neighbours 1 Mg at 2.14 Å, 4 La at 2.36–3.11 Å
O ×2 at 0.9384 0.0619 0.7043; neighbours 1 W at 2.12 Å, 3 La at 2.39–2.51 Å
O ×2 at 0.5557 0.2012 0.4224; neighbours 1 Mg at 2.13 Å, 4 La at 2.36–3.11 Å
Volume 312.5 Å³ per formula unit, formation energy −6422 kJ/mol

---

Cs2ZnBr4
Space group Pnma (No. 62), 28 atoms in the conventional cell
Cell: a = 10.115 Å, b = 7.607 Å, c = 13.258 Å
Cs ×4 at 0.6369 0.2500 0.9003; neighbours 11 Br at 3.70–4.28 Å
Cs ×4 at 0.4738 0.2500 0.3332; neighbours 9 Br at 3.54–3.90 Å
Zn ×4 at 0.7379 0.2500 0.5786; neighbours 4 Br at 2.39 Å
Br ×4 at 0.5025 0.2500 0.6046; neighbours 1 Zn at 2.41 Å, 5 Cs at 3.61–4.15 Å
Br ×4 at 0.8108 0.2500 0.4061; neighbours 1 Zn at 2.40 Å, 5 Cs at 3.54–4.18 Å
Br ×8 at 0.8317 0.9930 0.6541; neighbours 1 Zn at 2.39 Å, 5 Cs at 3.60–4.28 Å
Volume 255.0 Å³ per formula unit, formation energy −1172 kJ/mol

---

Ta2V3Mn
Space group R-3m (No. 166), 18 atoms in the conventional cell
Cell: a = 5.027 Å, c = 12.027 Å
Ta ×6 at 0.6667 0.3333 0.9588; neighbours 9 V at 2.89–2.93 Å, 3 Mn at 2.94 Å, 4 Ta at 3.02–3.07 Å
Mn ×3 at 0.0000 0.0000 0.0000; neighbours 6 V at 2.47 Å, 6 Ta at 2.94 Å
V ×9 at 0.1667 0.8333 0.8333; neighbours 2 Mn at 2.47 Å, 4 V at 2.51 Å, 6 Ta at 2.89–2.93 Å
Volume 87.7 Å³ per formula unit, formation energy −128 kJ/mol
Same arrangement of atoms: Dy2FeAl3, MgLa2Al3, Hf2ZnAl3, Li2Cu3Ge

---

Ag2Cr3NbS8
Space group Pm (No. 6), 14 atoms in the conventional cell
Cell: a = 5.905 Å, b = 3.433 Å, c = 12.642 Å, β = 91.48 °
Nb ×1 at 0.5243 0.0000 0.7498; neighbours 6 S at 2.37–2.54 Å
Cr ×1 at 0.0209 0.5000 0.2447; neighbours 6 S at 2.35–2.42 Å
Cr ×1 at 0.9803 0.5000 0.7507; neighbours 6 S at 2.39–2.43 Å
Cr ×1 at 0.4846 0.0000 0.2552; neighbours 6 S at 2.35–2.42 Å
Ag ×1 at 0.5052 0.0000 0.0074; neighbours 6 S at 2.64–2.76 Å
Ag ×1 at 0.0051 0.5000 0.4919; neighbours 6 S at 2.62–2.73 Å
S ×1 at 0.1621 0.0000 0.1375; neighbours 3 Cr at 2.35–2.39 Å, 1 Ag at 2.64 Å
S ×1 at 0.8428 0.0000 0.8684; neighbours 1 Nb at 2.37 Å, 2 Cr at 2.42 Å, 1 Ag at 2.69 Å
S ×1 at 0.6564 0.5000 0.6282; neighbours 1 Cr at 2.43 Å, 2 Nb at 2.45 Å, 1 Ag at 2.72 Å
S ×1 at 0.3444 0.5000 0.3625; neighbours 3 Cr at 2.35–2.39 Å, 1 Ag at 2.62 Å
S ×1 at 0.6635 0.5000 0.1508; neighbours 3 Cr at 2.39–2.42 Å, 2 Ag at 2.65 Å
S ×1 at 0.3200 0.5000 0.8574; neighbours 1 Cr at 2.39 Å, 2 Nb at 2.52 Å, 2 Ag at 2.76 Å
S ×1 at 0.1486 0.0000 0.6472; neighbours 2 Cr at 2.39 Å, 1 Nb at 2.54 Å, 2 Ag at 2.73 Å
S ×1 at 0.8418 0.0000 0.3484; neighbours 3 Cr at 2.39–2.42 Å, 2 Ag at 2.66 Å
Volume 256.2 Å³ per formula unit, formation energy −980 kJ/mol

---

MgAl2H18P2O18
Space group P-1 (No. 2), 41 atoms in the conventional cell
Cell: a = 5.212 Å, b = 6.917 Å, c = 10.121 Å, α = 97.26 °, β = 101.47 °, γ = 110.85 °
Mg ×1 at 0.0000 0.0000 0.0000; neighbours 6 O at 2.04–2.08 Å
Al ×1 at 0.5000 0.0000 0.5000; neighbours 6 O at 1.88–1.93 Å
Al ×1 at 0.5000 0.5000 0.5000; neighbours 6 O at 1.85–1.97 Å
P ×2 at 0.9859 0.0746 0.3327; neighbours 4 O at 1.53 Å
H ×2 at 0.9045 0.4211 0.7357; neighbours 1 O at 0.97 Å
H ×2 at 0.0772 0.6521 0.8183; neighbours 1 O at 0.98 Å
H ×2 at 0.5331 0.9920 0.1192; neighbours 1 O at 0.97 Å
H ×2 at 0.6911 0.0606 0.7974; neighbours 1 O at 0.98 Å
H ×2 at 0.1866 0.3925 0.9494; neighbours 1 O at 0.97 Å
H ×2 at 0.3301 0.4066 0.1016; neighbours 1 O at 0.96 Å
H ×2 at 0.6864 0.5027 0.2779; neighbours 1 O at 0.99 Å
H ×2 at 0.6069 0.6938 0.3243; neighbours 1 O at 0.99 Å
H ×2 at 0.8324 0.3282 0.4876; neighbours 1 O at 0.97 Å
O ×2 at 0.2556 0.3143 0.0112; neighbours 2 H at 0.96 Å, 1 Mg at 2.08 Å
O ×2 at 0.6712 0.0582 0.8911; neighbours 2 H at 0.97 Å, 1 Mg at 2.04 Å
O ×2 at 0.9230 0.4911 0.1937; neighbours 2 H at 0.97–0.98 Å
O ×2 at 0.4580 0.4622 0.6856; neighbours 2 H at 0.99 Å, 1 Al at 1.97 Å
O ×2 at 0.6447 0.2915 0.5035; neighbours 1 H at 0.97 Å, 2 Al at 1.85–1.88 Å
O ×2 at 0.7077 0.9539 0.3701; neighbours 1 P at 1.54 Å, 1 Al at 1.93 Å
O ×2 at 0.0877 0.9093 0.8185; neighbours 1 P at 1.53 Å, 1 Mg at 2.06 Å
O ×2 at 0.8719 0.7032 0.5734; neighbours 1 P at 1.53 Å, 1 Al at 1.87 Å
O ×2 at 0.8172 0.0459 0.6486; neighbours 1 P at 1.54 Å, 1 Al at 1.90 Å
Volume 326.4 Å³ per formula unit, formation energy −7127 kJ/mol